Relaxed crystal structure (computed, ±1.2 kcal/mol per atom)

RbZn13
Space group Fm-3c (No. 226), 112 atoms in the conventional cell
Cell: a = 12.339 Å
Rb ×8 at 0.7500 0.2500 0.2500; neighbours 24 Zn at 3.59 Å
Zn ×8 at 0.0000 0.0000 0.0000; neighbours 12 Zn at 2.66 Å
Zn ×96 at 0.0000 0.1797 0.1190; neighbours 10 Zn at 2.59–2.94 Å, 2 Rb at 3.59 Å
Volume 234.8 Å³ per formula unit, formation energy -16 kcal/mol
Same arrangement of atoms: LaCu13, Be13Dy, Be13La, KZn13